## Relaxed crystal structures (computed, ±5 kJ/mol per atom)

### GdAuIn
Space group P-62m (No. 189), 9 atoms in the conventional cell
Cell: a = 7.612 Å, c = 4.019 Å
Gd ×3 at 0.0000 0.4066 0.0000; neighbours 5 Au at 3.06–3.09 Å, 6 In at 3.25–3.37 Å, 6 Gd at 4.00–4.02 Å
In ×3 at 0.0000 0.7425 0.5000; neighbours 4 Au at 2.81–2.87 Å, 6 Gd at 3.25–3.37 Å, 2 In at 3.39 Å
Au ×1 at 0.0000 0.0000 0.0000; neighbours 6 In at 2.81 Å, 3 Gd at 3.09 Å
Au ×2 at 0.3333 0.6667 0.5000; neighbours 3 In at 2.87 Å, 6 Gd at 3.06 Å
Volume 67.2 Å³ per formula unit, formation energy -243 kJ/mol

### LiGdAu2
Space group Fm-3m (No. 225), 16 atoms in the conventional cell
Cell: a = 6.838 Å
Li ×4 at 0.5000 0.5000 0.5000; neighbours 8 Au at 2.96 Å, 6 Gd at 3.42 Å
Gd ×4 at 0.0000 0.0000 0.0000; neighbours 8 Au at 2.96 Å, 6 Li at 3.42 Å, 12 Gd at 4.84 Å
Au ×8 at 0.7500 0.2500 0.2500; neighbours 4 Gd at 2.96 Å, 4 Li at 2.96 Å
Volume 79.9 Å³ per formula unit, formation energy -229 kJ/mol

### MgGdAu
Space group P-62m (No. 189), 9 atoms in the conventional cell
Cell: a = 7.562 Å, c = 4.095 Å
Gd ×3 at 0.4121 0.0000 0.0000; neighbours 5 Au at 3.07–3.12 Å, 6 Mg at 3.30–3.40 Å, 6 Gd at 3.95–4.09 Å
Mg ×3 at 0.0000 0.7545 0.5000; neighbours 4 Au at 2.76–2.91 Å, 2 Mg at 3.22 Å, 6 Gd at 3.30–3.40 Å
Au ×1 at 0.0000 0.0000 0.0000; neighbours 6 Mg at 2.76 Å, 3 Gd at 3.12 Å
Au ×2 at 0.6667 0.3333 0.5000; neighbours 3 Mg at 2.91 Å, 6 Gd at 3.07 Å
Volume 67.6 Å³ per formula unit, formation energy -190 kJ/mol

### GdNi4Au
Space group F-43m (No. 216), 24 atoms in the conventional cell
Cell: a = 6.953 Å
Gd ×4 at 0.5000 0.0000 0.0000; neighbours 12 Ni at 2.88 Å, 4 Au at 3.01 Å
Ni ×16 at 0.1241 0.3759 0.6241; neighbours 6 Ni at 2.44–2.48 Å, 3 Au at 2.88 Å, 3 Gd at 2.88 Å
Au ×4 at 0.2500 0.2500 0.2500; neighbours 12 Ni at 2.88 Å, 4 Gd at 3.01 Å
Volume 84.1 Å³ per formula unit, formation energy -212 kJ/mol